# Relaxed crystal structures (calculated, machine-learned potential, ±5 kJ/mol per atom)

### LiGaCl3
Space group Pnma (No. 62), 40 atoms in the conventional cell
Cell: a = 14.938 Å, b = 9.574 Å, c = 6.071 Å
Li ×8; neighbours 6 Cl at 2.49–2.70 Å
Ga ×4; neighbours 3 Cl at 2.24 Å, 1 Ga at 2.38 Å
Ga ×4; neighbours 3 Cl at 2.23 Å, 1 Ga at 2.38 Å
Cl ×4; neighbours 1 Ga at 2.23 Å, 2 Li at 2.70 Å
Cl ×4; neighbours 1 Ga at 2.24 Å, 2 Li at 2.54 Å
Cl ×8; neighbours 1 Ga at 2.24 Å, 2 Li at 2.49–2.57 Å
Cl ×8; neighbours 1 Ga at 2.25 Å, 2 Li at 2.62–2.67 Å
Volume 108.5 Å³ per formula unit, formation energy -781 kJ/mol

### FeSb2
Space group I4/mcm (No. 140), 12 atoms in the conventional cell
Cell: a = 6.398 Å, c = 5.700 Å
Fe ×4; neighbours 8 Sb at 2.79 Å, 2 Fe at 2.85 Å
Sb ×8; neighbours 4 Fe at 2.79 Å, 3 Sb at 2.92–3.27 Å
Volume 58.3 Å³ per formula unit, formation energy 43 kJ/mol